# Reactions of HgSe with selenides of the alkali metals (computed, machine-learned potential, ±6 kcal/mol)

element	reaction	reaction energy per formula unit formed (kcal/mol)	change in volume (%)
K	K2Se + 3 HgSe -> K2Hg3Se4	-20	-8.2
Rb	Rb2Se + 3 HgSe -> Rb2Hg3Se4	-26	-9.4
Cs	Cs2Se + 3 HgSe -> Cs2Hg3Se4	-31	-4.9

# Reactions of HgF2 with fluorides of the alkali metals (±0.8 kcal/mol)

| element | reaction | reaction energy per formula unit formed (kcal/mol) | change in volume (%) |
| --- | --- | --- | --- |
| K | KF + HgF2 ⟶ KHgF3 | 3 | 15.0 |
| Rb | RbF + HgF2 ⟶ RbHgF3 | -5 | 7.1 |
| Cs | CsF + HgF2 ⟶ CsHgF3 | -10 | -0.6 |

# Reactions of HoCl3 with chlorides of the alkali metals (±1.3 kcal/mol)

element: K, Rb, Cs
reaction: 2 KCl + HoCl3 → K2HoCl5, 2 RbCl + HoCl3 → Rb2HoCl5, 2 CsCl + HoCl3 → Cs2HoCl5
reaction energy per formula unit formed (kcal/mol): -25, -22, -29
change in volume (%): -16.5, -8.5, -0.8

# Reactions of HoCl3 with chlorides of the alkali metals (±0.07 eV)

| element | reaction | energy per formula unit of product (eV) |
| --- | --- | --- |
| K | KCl + 2 HoCl3 = KHo2Cl7 | -1.33 |
| Rb | RbCl + 2 HoCl3 = RbHo2Cl7 | -1.52 |
| Cs | CsCl + 2 HoCl3 = CsHo2Cl7 | -1.66 |

# Reactions of CsBr with bromides of group 13

element  reaction                    reaction energy per formula unit formed (eV)  change in volume (%)
Al       AlBr3 + 3 CsBr -> Cs3AlBr6  0.03                                          7.9
Ga       GaBr3 + 3 CsBr -> Cs3GaBr6  0.42                                          9.9
In       InBr3 + 3 CsBr -> Cs3InBr6  0.16                                          19.4
Tl       TlBr3 + 3 CsBr -> Cs3TlBr6  0.27                                          19.0

# Reactions of LiCl with chlorides of the alkali metals (±0.7 kcal/mol)

element	reaction	reaction energy per formula unit formed (kcal/mol)	change in volume (%)
Na	NaCl + LiCl -> NaLiCl2	3	1.3
Rb	RbCl + LiCl -> RbLiCl2	−1	1.4
Cs	CsCl + LiCl -> CsLiCl2	−1	15.0